## Crystal structures (computed, ±0.03 eV per atom)

Li3Fe3OF7
Space group P1 (No. 1), 14 atoms in the conventional cell
Cell: a = 3.060 Å, b = 5.011 Å, c = 10.042 Å, α = 90.02 °, β = 90.83 °, γ = 90.50 °
Li ×1 at 0.0174 0.6037 0.9634
Li ×1 at 0.0005 0.5091 0.6485
Li ×1 at 0.4903 0.0561 0.5410
Fe ×1 at 0.9980 0.9861 0.1309
Fe ×1 at 0.4888 0.4899 0.3680
Fe ×1 at 0.5114 0.0212 0.8598
O ×1 at 0.5206 0.8173 0.0280
F ×1 at 0.0060 0.7649 0.7866
F ×1 at 0.4974 0.6930 0.5390
F ×1 at 0.9891 0.7147 0.2926
F ×1 at 0.5022 0.2505 0.6984
F ×1 at 0.9890 0.2517 0.4682
F ×1 at 0.0193 0.2544 0.9490
F ×1 at 0.4698 0.2132 0.2265
Volume 154.0 Å³ per formula unit, formation energy −35.68 eV per formula unit

LiFe2OF3
Space group C2/m (No. 12), 28 atoms in the conventional cell
Cell: a = 9.654 Å, b = 6.228 Å, c = 6.557 Å, β = 129.61 °
Li ×2 at 0.0000 0.5000 0.0000
Li ×2 at 0.0000 0.5000 0.5000
Fe ×4 at 0.3072 0.5000 0.5157
Fe ×4 at 0.7500 0.2500 0.0000
O ×4 at 0.2503 0.5000 0.1788
F ×8 at 0.0448 0.2825 0.3045
F ×4 at 0.7563 0.0000 0.7687
Volume 75.9 Å³ per formula unit, formation energy −16.00 eV per formula unit

LiFe8O14F2
Space group P1 (No. 1), 25 atoms in the conventional cell
Cell: a = 5.413 Å, b = 7.119 Å, c = 7.250 Å, α = 82.21 °, β = 70.09 °, γ = 71.02 °
Li ×1 at 0.7724 0.8701 0.3618
Fe ×1 at 0.4966 0.2465 0.7672
Fe ×1 at 0.9723 0.4999 0.0085
Fe ×1 at 0.5145 0.7533 0.7433
Fe ×1 at 0.4706 0.2640 0.2363
Fe ×1 at 0.0072 0.4889 0.5286
Fe ×1 at 0.9939 0.0249 0.9931
Fe ×1 at 0.4750 0.7506 0.2396
Fe ×1 at 0.0380 0.9963 0.5199
O ×1 at 0.3515 0.0206 0.8300
O ×1 at 0.8504 0.0854 0.7754
O ×1 at 0.1385 0.4191 0.7518
O ×1 at 0.6342 0.6690 0.9849
O ×1 at 0.6645 0.4739 0.6634
O ×1 at 0.1475 0.2382 0.4246
O ×1 at 0.8155 0.2838 0.0984
O ×1 at 0.8792 0.7565 0.5816
O ×1 at 0.3366 0.5119 0.3444
O ×1 at 0.3130 0.3522 0.0285
O ×1 at 0.3928 0.8258 0.5003
O ×1 at 0.8264 0.6068 0.2523
O ×1 at 0.1412 0.9115 0.2336
O ×1 at 0.6267 0.0035 0.1644
F ×1 at 0.6580 0.1458 0.4832
F ×1 at 0.1383 0.7368 0.9110
Volume 248.3 Å³ per formula unit, formation energy −38.74 eV per formula unit

LiFe8O12F4
Space group Pm (No. 6), 25 atoms in the conventional cell
Cell: a = 5.924 Å, b = 6.118 Å, c = 7.903 Å, β = 110.43 °
Li ×1 at 0.3882 0.5000 0.7098
Fe ×1 at 0.5500 0.5000 0.0456
Fe ×1 at 0.0120 0.5000 0.9883
Fe ×1 at 0.2883 0.0000 0.0735
Fe ×1 at 0.7512 0.0000 0.9823
Fe ×1 at 0.9758 0.5000 0.4939
Fe ×1 at 0.4494 0.5000 0.4140
Fe ×1 at 0.7345 0.0000 0.4886
Fe ×1 at 0.2306 0.0000 0.4924
O ×1 at 0.3341 0.5000 0.1647
O ×2 at 0.5119 0.2036 0.0180
O ×2 at 0.0152 0.1994 0.0040
O ×2 at 0.7233 0.3010 0.4820
O ×2 at 0.2507 0.3052 0.5035
O ×1 at 0.6836 0.5000 0.8745
O ×1 at 0.4051 0.0000 0.3327
O ×1 at 0.0511 0.0000 0.6315
F ×1 at 0.8792 0.5000 0.2249
F ×1 at 0.1256 0.5000 0.7759
F ×1 at 0.8964 0.0000 0.2852
F ×1 at 0.5986 0.0000 0.7068
Volume 268.4 Å³ per formula unit, formation energy −42.16 eV per formula unit

Li4Fe3OF8
Space group Pc (No. 7), 64 atoms in the conventional cell
Cell: a = 5.315 Å, b = 5.319 Å, c = 24.046 Å, β = 102.65 °
Li ×2 at 0.4248 0.5096 0.4249
Li ×2 at 0.5981 0.5622 0.5667
Li ×2 at 0.6541 0.5241 0.2129
Li ×2 at 0.2148 0.5837 0.7801
Li ×2 at 0.1921 0.1377 0.5660
Li ×2 at 0.9395 0.0224 0.4200
Li ×2 at 0.8329 0.0918 0.7808
Li ×2 at 0.2417 0.0279 0.2091
Fe ×2 at 0.0037 0.5800 0.4893
Fe ×2 at 0.8339 0.5641 0.8624
Fe ×2 at 0.1064 0.4810 0.1349
Fe ×2 at 0.6974 0.1539 0.5018
Fe ×2 at 0.3683 0.0567 0.8599
Fe ×2 at 0.6457 0.9773 0.1440
O ×2 at 0.9224 0.4102 0.5598
O ×2 at 0.7778 0.3499 0.4380
F ×2 at 0.1968 0.7681 0.8896
F ×2 at 0.4486 0.6474 0.1151
F ×2 at 0.6979 0.9307 0.8365
F ×2 at 0.9811 0.7987 0.1763
F ×2 at 0.3778 0.5713 0.0006
F ×2 at 0.8943 0.4537 0.7870
F ×2 at 0.3310 0.3923 0.2140
F ×2 at 0.2682 0.1180 0.1224
F ×2 at 0.0915 0.2693 0.8990
F ×2 at 0.4559 0.4102 0.8374
F ×2 at 0.8158 0.3087 0.1685
F ×2 at 0.0588 0.0552 0.0018
F ×2 at 0.1505 0.9420 0.7826
F ×2 at 0.5637 0.8742 0.2202
F ×2 at 0.5954 0.8549 0.4387
F ×2 at 0.6196 0.9196 0.5598
Volume 165.8 Å³ per formula unit, formation energy −41.99 eV per formula unit

LiFe8O14F2
Space group P1 (No. 1), 25 atoms in the conventional cell
Cell: a = 5.435 Å, b = 7.144 Å, c = 7.256 Å, α = 82.36 °, β = 69.95 °, γ = 70.79 °
Li ×1 at 0.7461 0.3750 0.3777
Fe ×1 at 0.5177 0.2280 0.7685
Fe ×1 at 0.9861 0.4939 0.9939
Fe ×1 at 0.5311 0.7477 0.7200
Fe ×1 at 0.4747 0.2495 0.2240
Fe ×1 at 0.0397 0.4822 0.5226
Fe ×1 at 0.0155 0.0094 0.9918
Fe ×1 at 0.5125 0.7633 0.2257
Fe ×1 at 0.0383 0.9726 0.5069
O ×1 at 0.3715 0.0082 0.8231
O ×1 at 0.8742 0.0713 0.7659
O ×1 at 0.1608 0.4055 0.7420
O ×1 at 0.6571 0.6629 0.9725
O ×1 at 0.6894 0.4648 0.6428
O ×1 at 0.1461 0.2336 0.4090
O ×1 at 0.8286 0.2718 0.1006
O ×1 at 0.8978 0.7456 0.5704
O ×1 at 0.3705 0.4931 0.3399
O ×1 at 0.3285 0.3434 0.0190
O ×1 at 0.3975 0.8162 0.4929
O ×1 at 0.8518 0.5955 0.2381
O ×1 at 0.1753 0.9052 0.2200
O ×1 at 0.6458 0.9923 0.1557
F ×1 at 0.6633 0.1474 0.4811
F ×1 at 0.1633 0.7250 0.8995
Volume 249.8 Å³ per formula unit, formation energy −38.83 eV per formula unit